# Crystal structures (calculated, from a machine-learned potential, ±0.05 eV/atom)

### Cu2La3NdO8
Space group P4mm (No. 99), 14 atoms in the conventional cell
Cell: a = 3.970 Å, c = 12.363 Å
La ×1 at 0.0000 0.0000 0.6477
La ×1 at 0.0000 0.0000 0.3497
La ×1 at 0.5000 0.5000 0.8544
Nd ×1 at 0.5000 0.5000 0.1475
Cu ×1 at 0.0000 0.0000 0.0062
Cu ×1 at 0.5000 0.5000 0.4980
O ×2 at 0.5000 0.0000 0.2448
O ×2 at 0.0000 0.5000 0.7510
O ×2 at 0.5000 0.0000 0.0049
O ×2 at 0.0000 0.5000 0.4975
Volume 194.9 Å³ per formula unit, formation energy -2.923 eV/atom

### KH3CN2SO
Space group P2_1/c (No. 14), 36 atoms in the conventional cell
Cell: a = 5.172 Å, b = 11.377 Å, c = 9.745 Å, β = 91.80 °
K ×4 at 0.7560 0.2685 0.9376
H ×4 at 0.2533 0.0731 0.4604
H ×4 at 0.1969 0.5739 0.3619
H ×4 at 0.6621 0.0862 0.1422
C ×4 at 0.2393 0.9801 0.2824
S ×4 at 0.2537 0.2728 0.2034
N ×4 at 0.2440 0.9942 0.4048
N ×4 at 0.2627 0.2933 0.0446
O ×4 at 0.2331 0.9548 0.1655
Volume 143.3 Å³ per formula unit, formation energy -0.192 eV/atom